Mixtures of solids and their lowest-energy products at 0 K (computed, from a machine-learned potential)

3 SbCl5 + 5 Pm → 3 Sb + 5 PmCl3   −3444 ± 40 kJ/mol
2 HgO + Sb2O5 → Hg2Sb2O7   −159 ± 18 kJ/mol
LaF3 + In: no products of lower energy found
Gd2Te3 + IrTe2: no products of lower energy found
Lu2Se3 + Ag: no products of lower energy found
4 PtI4 + 4 Hg2I2 → Pt + 8 HgI2 + Pt3I8   −276 ± 70 kJ/mol